# Crystal structures (calculated, from a machine-learned potential, ±0.05 eV/atom)

### Dy2Co17
Space group P6_3/mmc (No. 194), 38 atoms in the conventional cell
Cell: a = 8.275 Å, c = 8.068 Å
Dy ×2; neighbours 20 Co at 2.88–3.13 Å, 3 Dy at 4.78 Å
Dy ×2; neighbours 18 Co at 2.93–3.23 Å, 5 Dy at 4.03–4.78 Å
Co ×12; neighbours 10 Co at 2.34–2.66 Å, 2 Dy at 2.93–2.98 Å
Co ×6; neighbours 10 Co at 2.38–2.54 Å, 2 Dy at 3.13 Å
Co ×4; neighbours 13 Co at 2.31–2.66 Å, 1 Dy at 2.88 Å
Co ×12; neighbours 9 Co at 2.40–2.60 Å, 3 Dy at 3.02–3.23 Å
Volume 239.2 Å³ per formula unit, formation energy −0.091 eV/atom

---

### Dy12Co7
Space group P2_1/c (No. 14), 38 atoms in the conventional cell
Cell: a = 8.243 Å, b = 11.118 Å, c = 10.960 Å, β = 124.66 °
Dy ×4; neighbours 6 Co at 2.79–4.12 Å, 10 Dy at 3.33–3.55 Å
Dy ×4; neighbours 6 Co at 2.81–3.93 Å, 10 Dy at 3.27–4.02 Å
Dy ×4; neighbours 5 Co at 2.73–3.52 Å, 11 Dy at 3.30–4.79 Å
Dy ×4; neighbours 5 Co at 2.80–3.43 Å, 11 Dy at 3.30–4.76 Å
Dy ×4; neighbours 5 Co at 2.73–3.04 Å, 13 Dy at 3.27–4.79 Å
Dy ×4; neighbours 5 Co at 2.91–3.07 Å, 11 Dy at 3.38–4.78 Å
Co ×2; neighbours 10 Dy at 2.85–4.12 Å
Co ×4; neighbours 1 Co at 2.32 Å, 9 Dy at 2.73–3.52 Å
Co ×4; neighbours 1 Co at 2.32 Å, 9 Dy at 2.79–3.93 Å
Co ×4; neighbours 9 Dy at 2.73–3.85 Å, 1 Co at 2.95 Å
Volume 413.0 Å³ per formula unit, formation energy −0.176 eV/atom

---

### Dy3Co
Space group Pnma (No. 62), 16 atoms in the conventional cell
Cell: a = 6.936 Å, b = 9.292 Å, c = 6.185 Å
Dy ×4; neighbours 3 Co at 2.65–3.81 Å, 12 Dy at 3.48–3.84 Å
Dy ×8; neighbours 3 Co at 2.75–3.26 Å, 11 Dy at 3.42–3.84 Å
Co ×4; neighbours 9 Dy at 2.65–3.81 Å
Volume 99.7 Å³ per formula unit, formation energy −0.151 eV/atom

---

### Dy2FeCo3
Space group R-3m (No. 166), 18 atoms in the conventional cell
Cell: a = 5.189 Å, c = 12.034 Å
Dy ×6; neighbours 9 Co at 2.90–3.01 Å, 3 Fe at 3.03 Å, 4 Dy at 3.06–3.14 Å
Fe ×3; neighbours 6 Co at 2.50 Å, 6 Dy at 3.03 Å
Co ×9; neighbours 2 Fe at 2.50 Å, 4 Co at 2.59 Å, 6 Dy at 2.90–3.01 Å
Volume 93.5 Å³ per formula unit, formation energy −0.192 eV/atom